# Crystal structures (computed, ±1.2 kcal/mol per atom)

CaFeMo2O6
Space group Pnnm (No. 58), 20 atoms in the conventional cell
Cell: a = 5.157 Å, b = 5.488 Å, c = 8.378 Å
Ca ×2 at 0.5000 0.0000 0.5000; neighbours 6 O at 2.13–2.47 Å
Fe ×2 at 0.5000 0.0000 0.0000; neighbours 6 O at 1.87–2.36 Å
Mo ×4 at 0.5000 0.5000 0.2989; neighbours 6 O at 1.95–2.11 Å
O ×8 at 0.7096 0.2685 0.1791; neighbours 2 Mo at 1.95–2.11 Å, 1 Fe at 2.36 Å, 1 Ca at 2.47 Å
O ×4 at 0.1728 0.1465 0.0000; neighbours 1 Fe at 1.87 Å, 2 Mo at 2.07 Å, 1 Ca at 2.13 Å
Volume 118.6 Å³ per formula unit, formation energy -462 kcal/mol

La2IrPd3Ge4
Space group P4mm (No. 99), 10 atoms in the conventional cell
Cell: a = 4.362 Å, c = 9.880 Å
La ×1 at 0.0000 0.0000 0.2565; neighbours 9 Ge at 3.26–3.84 Å, 8 Pd at 3.31–3.34 Å, 1 Ir at 3.61 Å, 4 La at 4.36 Å
La ×1 at 0.5000 0.5000 0.7461; neighbours 9 Ge at 3.25–3.76 Å, 4 Ir at 3.32 Å, 5 Pd at 3.32–3.65 Å, 4 La at 4.36 Å
Ge ×1 at 0.0000 0.0000 0.8674; neighbours 1 Ir at 2.43 Å, 4 Pd at 2.54 Å, 5 La at 3.31–3.84 Å
Ge ×1 at 0.5000 0.5000 0.1272; neighbours 5 Pd at 2.47–2.52 Å, 5 La at 3.34–3.76 Å
Ge ×2 at 0.0000 0.5000 0.5021; neighbours 2 Ir at 2.48 Å, 2 Pd at 2.51 Å, 4 La at 3.25 Å
Ir ×1 at 0.0000 0.0000 0.6219; neighbours 5 Ge at 2.43–2.48 Å, 5 La at 3.32–3.61 Å
Pd ×1 at 0.5000 0.5000 0.3771; neighbours 5 Ge at 2.47–2.51 Å, 5 La at 3.31–3.65 Å
Pd ×2 at 0.0000 0.5000 0.9998; neighbours 4 Ge at 2.52–2.54 Å, 4 Pd at 3.08 Å, 4 La at 3.32–3.34 Å
Volume 188.0 Å³ per formula unit, formation energy -208 kcal/mol

Na14Sc4Ti4Si9S3O48
Space group P1 (No. 1), 246 atoms in the conventional cell
Cell: a = 8.933 Å, b = 15.521 Å, c = 21.630 Å, α = 89.99 °, β = 89.90 °, γ = 89.98 °
Na: neighbours 6 to 9 O at 2.30–3.05 Å
Sc: neighbours 6 O at 1.95–2.40 Å
Ti: neighbours 6 O at 1.76–2.36 Å
Si: neighbours 4 O at 1.59–1.68 Å
S: neighbours 4 O at 1.44–1.50 Å
O: neighbours 0 to 1 Si at 1.59–1.68 Å, 0 to 1 Sc at 1.95–2.40 Å, 0 to 3 Na at 2.30–3.05 Å, 0 to 1 S at 1.44–1.50 Å, 0 to 1 Ti at 1.76–2.36 Å
Volume 999.6 Å³ per formula unit, formation energy -5344 kcal/mol

Ba2YNbO6
Space group Fm-3m (No. 225), 40 atoms in the conventional cell
Cell: a = 8.414 Å
Ba ×8 at 0.7500 0.7500 0.7500; neighbours 12 O at 2.98 Å
Y ×4 at 0.5000 0.0000 0.0000; neighbours 6 O at 2.22 Å
Nb ×4 at 0.0000 0.0000 0.0000; neighbours 6 O at 1.99 Å
O ×24 at 0.0000 0.0000 0.2360; neighbours 1 Nb at 1.99 Å, 1 Y at 2.22 Å, 4 Ba at 2.98 Å
Volume 148.9 Å³ per formula unit, formation energy -797 kcal/mol
Same arrangement of atoms: Ba2YbPaO6, K2AgBiBr6, Cs2TlBiI6, Cs2HgBiI6

CdH4CN2S2O6
Space group Pbca (No. 61), 128 atoms in the conventional cell
Cell: a = 8.084 Å, b = 15.417 Å, c = 12.217 Å
Cd ×8 at 0.3468 0.5831 0.3253; neighbours 4 O at 2.22–2.55 Å, 2 S at 2.57–2.76 Å
H ×8 at 0.1215 0.8946 0.2427; neighbours 1 N at 1.02 Å
H ×8 at 0.0545 0.8382 0.3585; neighbours 1 N at 1.01 Å
H ×8 at 0.2065 0.8173 0.0896; neighbours 1 N at 1.02 Å
H ×8 at 0.2163 0.7030 0.0971; neighbours 1 N at 1.02 Å
C ×8 at 0.1282 0.7629 0.2325; neighbours 2 N at 1.31 Å, 1 S at 1.75 Å
S ×8 at 0.0758 0.6681 0.3035; neighbours 1 C at 1.75 Å, 2 Cd at 2.57–2.76 Å
S ×8 at 0.2068 0.5046 0.0856; neighbours 4 O at 1.46–1.49 Å
N ×8 at 0.1021 0.8371 0.2821; neighbours 2 H at 1.01 Å, 1 C at 1.31 Å
N ×8 at 0.1877 0.7611 0.1316; neighbours 2 H at 1.02 Å, 1 C at 1.32 Å
O ×8 at 0.4647 0.6734 0.4818; neighbours 1 Cd at 2.55 Å
O ×8 at 0.1263 0.4306 0.3627
O ×8 at 0.3298 0.4973 0.1757; neighbours 1 S at 1.49 Å, 1 Cd at 2.26 Å
O ×8 at 0.2488 0.4356 0.0057; neighbours 1 S at 1.48 Å, 1 Cd at 2.35 Å
O ×8 at 0.2153 0.5911 0.0367; neighbours 1 S at 1.46 Å
O ×8 at 0.0400 0.4873 0.1297; neighbours 1 S at 1.48 Å, 1 Cd at 2.22 Å
Volume 190.3 Å³ per formula unit, formation energy -145 kcal/mol

EuCO4
Space group P2_12_12_1 (No. 19), 24 atoms in the conventional cell
Cell: a = 4.855 Å, b = 7.211 Å, c = 8.493 Å
Eu ×4 at 0.0249 0.8799 0.3381; neighbours 10 O at 2.29–3.09 Å
C ×4 at 0.0044 0.9531 0.6740; neighbours 3 O at 1.27–1.29 Å
O ×4 at 0.9661 0.6965 0.1209; neighbours 2 Eu at 2.29–2.31 Å
O ×4 at 0.5300 0.9445 0.2940; neighbours 1 C at 1.27 Å, 2 Eu at 2.48–2.52 Å
O ×4 at 0.7515 0.5828 0.3734; neighbours 1 C at 1.29 Å, 3 Eu at 2.54–2.70 Å
O ×4 at 0.3012 0.6092 0.4066; neighbours 1 C at 1.28 Å, 3 Eu at 2.43–3.09 Å
Volume 74.3 Å³ per formula unit, formation energy -287 kcal/mol